## Polymorphs of Mg3Si2 (calculated, ±3 kJ/mol)

a) C2/m, 100.0 Å³ per formula unit, relative energy 64.2 kJ/mol
   Mg: 3 Si at 2.77–2.99 Å, 5 Mg at 2.99–3.33 Å
   Mg: 4 Si at 2.78–3.00 Å, 6 Mg at 3.13–3.33 Å
   Mg: 6 Si at 2.78–2.96 Å, 5 Mg at 2.99–3.13 Å
   Si: 2 Si at 2.43 Å, 7 Mg at 2.78–2.99 Å
   Si: 2 Si at 2.43 Å, 6 Mg at 2.77–3.00 Å
b) C2/c, 95.4 Å³ per formula unit, relative energy 0.0 kJ/mol
   Mg: 5 Si at 2.66–3.00 Å, 8 Mg at 3.07–3.49 Å
   Mg: 4 Si at 2.68–2.89 Å, 8 Mg at 3.07–3.49 Å
   Si: 1 Si at 2.47 Å, 7 Mg at 2.66–3.00 Å
c) C2/m, 95.0 Å³ per formula unit, relative energy 13.0 kJ/mol
   Mg: 6 Si at 2.79–3.05 Å, 7 Mg at 3.14–3.51 Å
   Mg: 4 Si at 2.68–2.76 Å, 8 Mg at 3.14–3.28 Å
   Si: 1 Si at 2.39 Å, 8 Mg at 2.68–3.05 Å
d) P-1, 100.8 Å³ per formula unit, relative energy 54.5 kJ/mol
   Mg: 3 Si at 2.76–2.86 Å, 7 Mg at 2.99–3.45 Å
   Mg: 4 Si at 2.64–2.91 Å, 5 Mg at 3.12–3.45 Å
   Mg: 5 Si at 2.72–2.79 Å, 5 Mg at 2.99–3.18 Å
   Si: 2 Si at 2.40–2.46 Å, 5 Mg at 2.64–2.91 Å
   Si: 1 Si at 2.46 Å, 7 Mg at 2.75–2.86 Å

---

## Polymorphs of Mg3Si4O12 (±7 meV/atom)

1) Cc, 229.7 Å³ per formula unit, relative energy 7 meV/atom; a = 5.380 Å, b = 9.078 Å, c = 18.921 Å, β = 96.2 °
   Mg: 6 O at 1.91–2.25 Å
   Si: 4 O at 1.61–1.63 Å
   O: 0 to 3 Mg at 1.91–2.25 Å, 0 to 2 Si at 1.61–1.63 Å
2) P-1, 227.8 Å³ per formula unit, relative energy 0 meV/atom; a = 5.160 Å, b = 5.370 Å, c = 9.467 Å, α = 81.7 °, β = 86.4 °, γ = 61.4 °
   Mg: 6 O at 1.93–2.20 Å
   Si: 4 O at 1.61–1.63 Å
   O: 0 to 3 Mg at 1.93–2.20 Å, 0 to 2 Si at 1.61–1.63 Å
3) C2/c, 228.9 Å³ per formula unit, relative energy 6 meV/atom; a = 5.383 Å, b = 9.063 Å, c = 18.821 Å, β = 94.5 °
   Mg: 6 O at 1.91–2.25 Å
   Si: 4 O at 1.61–1.63 Å
   O: 0 to 2 Si at 1.61–1.63 Å, 0 to 3 Mg at 1.91–2.25 Å